Relaxed crystal structures (calculated, from a machine-learned potential, ±0.05 eV/atom)

Mg6ZnSi
Space group Amm2 (No. 38), 16 atoms in the conventional cell
Cell: a = 5.014 Å, b = 6.081 Å, c = 10.500 Å
Mg ×4 at 0.0000 0.2593 0.0949; neighbours 8 Mg at 2.93–3.22 Å, 2 Zn at 2.96–3.11 Å, 2 Si at 2.96 Å
Mg ×2 at 0.0000 0.5000 0.8376; neighbours 10 Mg at 3.00–3.13 Å, 2 Zn at 3.05 Å
Mg ×4 at 0.5000 0.2428 0.9032; neighbours 2 Zn at 2.95 Å, 8 Mg at 2.95–3.22 Å, 2 Si at 3.02–3.04 Å
Mg ×2 at 0.5000 0.5000 0.6589; neighbours 10 Mg at 3.00–3.13 Å, 2 Si at 3.04 Å
Zn ×2 at 0.0000 0.5000 0.3558; neighbours 10 Mg at 2.95–3.11 Å
Si ×2 at 0.5000 0.5000 0.1519; neighbours 10 Mg at 2.96–3.04 Å
Volume 160.1 Å³ per formula unit, formation energy 0.054 eV/atom

Mg6ZnSi
Space group Amm2 (No. 38), 16 atoms in the conventional cell
Cell: a = 4.839 Å, b = 6.410 Å, c = 10.286 Å
Mg ×4 at 0.0000 0.7494 0.0882; neighbours 2 Zn at 3.00–3.06 Å, 2 Si at 3.01–3.05 Å, 8 Mg at 3.01–3.21 Å
Mg ×4 at 0.5000 0.7522 0.9102; neighbours 8 Mg at 2.96–3.23 Å, 2 Zn at 2.99 Å, 2 Si at 3.01 Å
Mg ×2 at 0.5000 0.5000 0.1673; neighbours 10 Mg at 2.96–3.21 Å, 2 Zn at 2.97 Å
Mg ×2 at 0.5000 0.5000 0.6669; neighbours 2 Si at 2.98 Å, 10 Mg at 2.98–3.21 Å
Zn ×2 at 0.0000 0.5000 0.3355; neighbours 10 Mg at 2.97–3.06 Å
Si ×2 at 0.0000 0.5000 0.8353; neighbours 10 Mg at 2.98–3.05 Å
Volume 159.5 Å³ per formula unit, formation energy 0.055 eV/atom

Mg14ZnSi
Space group P-6m2 (No. 187), 16 atoms in the conventional cell
Cell: a = 6.236 Å, c = 10.090 Å
Mg ×3 at 0.9999 0.4999 0.0000; neighbours 10 Mg at 3.09–3.13 Å, 2 Zn at 3.12 Å
Mg ×3 at 0.9974 0.4987 0.5000; neighbours 10 Mg at 3.09–3.14 Å, 2 Si at 3.12 Å
Mg ×6 at 0.1635 0.8365 0.2520; neighbours 10 Mg at 3.06–3.18 Å, 1 Si at 3.06 Å, 1 Zn at 3.10 Å
Mg ×2 at 0.6667 0.3333 0.2496; neighbours 12 Mg at 3.09–3.12 Å
Zn ×1 at 0.0000 0.0000 0.0000; neighbours 12 Mg at 3.10–3.12 Å
Si ×1 at 0.0000 0.0000 0.5000; neighbours 12 Mg at 3.06–3.12 Å
Volume 339.8 Å³ per formula unit, formation energy 0.029 eV/atom
Same arrangement of atoms: KMg14Cu, CaMg14Co, RbLiMg14, NaMg14Ni

Mg6ZrSi
Space group Amm2 (No. 38), 16 atoms in the conventional cell
Cell: a = 5.012 Å, b = 5.854 Å, c = 11.214 Å
Mg ×4 at 0.5000 0.2502 0.4253; neighbours 8 Mg at 2.93–3.15 Å, 1 Si at 3.09 Å, 2 Zr at 3.13–3.19 Å
Mg ×4 at 0.0000 0.7539 0.0771; neighbours 8 Mg at 2.88–3.26 Å, 2 Si at 3.09 Å, 2 Zr at 3.11 Å
Mg ×2 at 0.0000 0.0000 0.3331; neighbours 10 Mg at 2.93–3.21 Å, 2 Zr at 3.05 Å
Mg ×2 at 0.0000 0.5000 0.3160; neighbours 10 Mg at 2.93–3.26 Å, 2 Si at 3.00 Å
Zr ×2 at 0.5000 0.0000 0.1783; neighbours 2 Si at 2.93 Å, 10 Mg at 3.05–3.19 Å
Si ×2 at 0.5000 0.5000 0.1682; neighbours 2 Zr at 2.93 Å, 8 Mg at 3.00–3.09 Å
Volume 164.5 Å³ per formula unit, formation energy 0.023 eV/atom

Mg14ZrSi
Space group Amm2 (No. 38), 32 atoms in the conventional cell
Cell: a = 10.241 Å, b = 6.088 Å, c = 11.056 Å
Mg ×2 at 0.0000 0.5000 0.6680; neighbours 12 Mg at 3.04–3.17 Å
Mg ×2 at 0.0000 0.0000 0.6691; neighbours 12 Mg at 3.04–3.18 Å
Mg ×4 at 0.5000 0.7543 0.4227; neighbours 8 Mg at 2.99–3.15 Å, 1 Si at 3.08 Å, 2 Zr at 3.13–3.18 Å
Mg ×4 at 0.0000 0.7480 0.4188; neighbours 12 Mg at 3.02–3.23 Å
Mg ×8 at 0.2544 0.7489 0.5823; neighbours 10 Mg at 3.03–3.21 Å, 1 Si at 3.09 Å, 1 Zr at 3.11 Å
Mg ×4 at 0.2482 0.0000 0.3302; neighbours 11 Mg at 3.05–3.18 Å, 1 Zr at 3.11 Å
Mg ×4 at 0.2604 0.5000 0.3263; neighbours 1 Si at 3.02 Å, 11 Mg at 3.05–3.23 Å
Zr ×2 at 0.5000 0.5000 0.6738; neighbours 2 Si at 3.05 Å, 10 Mg at 3.11–3.18 Å
Si ×2 at 0.5000 0.0000 0.6666; neighbours 8 Mg at 3.02–3.09 Å, 2 Zr at 3.05 Å
Volume 344.7 Å³ per formula unit, formation energy 0.017 eV/atom

Mg5Sm
Space group C2/m (No. 12), 12 atoms in the conventional cell
Cell: a = 13.958 Å, b = 3.216 Å, c = 6.773 Å, β = 103.31 °
Sm ×2 at 0.0000 0.5000 0.5000; neighbours 2 Sm at 3.22 Å, 10 Mg at 3.33–3.39 Å
Mg ×4 at 0.3242 0.5000 0.6701; neighbours 10 Mg at 3.14–3.52 Å, 2 Sm at 3.35 Å
Mg ×4 at 0.1690 0.0000 0.8460; neighbours 10 Mg at 3.14–3.52 Å, 2 Sm at 3.33 Å
Mg ×2 at 0.5000 0.0000 0.0000; neighbours 10 Mg at 3.22–3.33 Å, 2 Sm at 3.39 Å
Volume 147.9 Å³ per formula unit, formation energy -0.018 eV/atom


Relaxed crystal structures (±0.05 eV per atom)

### Mg2Sm
Space group Fd-3m (No. 227), 24 atoms in the conventional cell, origin choice 2
Cell: a = 8.588 Å
Sm ×8 at 0.1250 0.6250 0.6250; neighbours 12 Mg at 3.56 Å, 4 Sm at 3.72 Å
Mg ×16 at 0.2500 0.5000 0.2500; neighbours 6 Mg at 3.04 Å, 6 Sm at 3.56 Å
Volume 79.2 Å³ per formula unit, formation energy -0.34 eV per formula unit

### Mg3Sm
Space group Fm-3m (No. 225), 16 atoms in the conventional cell
Cell: a = 7.320 Å
Sm ×4 at 0.5000 0.5000 0.0000; neighbours 14 Mg at 3.17–3.66 Å
Mg ×4 at 0.0000 0.5000 0.0000; neighbours 8 Mg at 3.17 Å, 6 Sm at 3.66 Å
Mg ×8 at 0.2500 0.7500 0.7500; neighbours 4 Mg at 3.17 Å, 4 Sm at 3.17 Å
Volume 98.1 Å³ per formula unit, formation energy -0.45 eV per formula unit